Crystal structures (calculated, machine-learned potential, ±0.05 eV per atom)

ScV5Ge5
Space group C2/m (No. 12), 44 atoms in the conventional cell
Cell: a = 18.205 Å, b = 5.061 Å, c = 7.745 Å, β = 115.08 °
Sc ×4 at 0.8566 0.5000 0.9679; neighbours 7 Ge at 2.65–2.85 Å, 10 V at 3.07–3.62 Å
V ×4 at 0.5640 0.5000 0.8059; neighbours 7 Ge at 2.43–2.79 Å, 6 V at 3.06–3.60 Å, 2 Sc at 3.07 Å
V ×4 at 0.9346 0.5000 0.6793; neighbours 7 Ge at 2.46–2.77 Å, 6 V at 3.05–3.31 Å, 2 Sc at 3.12–3.62 Å
V ×8 at 0.6896 0.2513 0.6898; neighbours 6 Ge at 2.50–2.67 Å, 6 V at 2.52–3.34 Å, 2 Sc at 3.15–3.35 Å
V ×4 at 0.6434 0.5000 0.2560; neighbours 7 Ge at 2.57–2.88 Å, 8 V at 3.05–3.60 Å, 2 Sc at 3.07 Å
Ge ×4 at 0.9350 0.5000 0.3450; neighbours 6 V at 2.46–2.79 Å, 1 Ge at 2.56 Å, 1 Sc at 2.65 Å
Ge ×4 at 0.5669 0.5000 0.4692; neighbours 7 V at 2.43–2.77 Å, 1 Ge at 2.67 Å
Ge ×4 at 0.5000 0.7469 0.0000; neighbours 2 Ge at 2.50–2.56 Å, 6 V at 2.58–2.81 Å, 2 Sc at 2.82 Å
Ge ×4 at 0.7113 0.5000 0.0126; neighbours 6 V at 2.47–2.67 Å, 3 Sc at 2.81–2.85 Å
Ge ×4 at 0.7855 0.5000 0.5794; neighbours 8 V at 2.49–2.88 Å, 1 Sc at 2.73 Å, 2 Ge at 2.87 Å
Volume 161.6 Å³ per formula unit, formation energy -5.25 eV per formula unit

Cs3Bi7Se12
Space group Cm (No. 8), 44 atoms in the conventional cell
Cell: a = 27.220 Å, b = 4.175 Å, c = 13.102 Å, β = 107.37 °
Cs ×2 at 0.3620 0.0000 0.1208; neighbours 8 Se at 3.52–3.75 Å
Cs ×2 at 0.1308 0.5000 0.8627; neighbours 8 Se at 3.58–3.82 Å
Cs ×2 at 0.4749 0.5000 0.4298; neighbours 6 Se at 3.51–3.71 Å
Bi ×2 at 0.1811 0.5000 0.5205; neighbours 6 Se at 2.77–3.12 Å
Bi ×2 at 0.2752 0.0000 0.7822; neighbours 6 Se at 2.78–3.21 Å
Bi ×2 at 0.4144 0.5000 0.7435; neighbours 6 Se at 2.82–3.04 Å
Bi ×2 at 0.2226 0.5000 0.2104; neighbours 6 Se at 2.78–3.19 Å
Bi ×2 at 0.0880 0.0000 0.2589; neighbours 6 Se at 2.87–3.02 Å
Bi ×2 at 0.3222 0.0000 0.4774; neighbours 6 Se at 2.79–3.14 Å
Bi ×2 at 0.4988 0.0000 0.0039; neighbours 6 Se at 2.87–2.98 Å
Se ×2 at 0.4267 0.0000 0.5925; neighbours 3 Bi at 2.79–2.96 Å, 2 Cs at 3.51 Å
Se ×2 at 0.2019 0.0000 0.3771; neighbours 6 Bi at 2.97–3.19 Å
Se ×2 at 0.2676 0.5000 0.9164; neighbours 2 Bi at 2.78 Å, 3 Cs at 3.58–3.74 Å
Se ×2 at 0.2274 0.0000 0.0741; neighbours 2 Bi at 2.78 Å, 3 Cs at 3.53–3.82 Å
Se ×2 at 0.1692 0.0000 0.6673; neighbours 3 Bi at 2.83–2.92 Å, 2 Cs at 3.69 Å
Se ×2 at 0.3329 0.5000 0.3272; neighbours 3 Bi at 2.94 Å, 3 Cs at 3.68 Å
Se ×2 at 0.3927 0.0000 0.8781; neighbours 4 Bi at 2.87–3.07 Å, 1 Cs at 3.52 Å
Se ×2 at 0.0195 0.0000 0.8644; neighbours 3 Bi at 2.82–2.94 Å, 2 Cs at 3.68 Å
Se ×2 at 0.1081 0.5000 0.1216; neighbours 4 Bi at 2.91–2.98 Å, 1 Cs at 3.62 Å
Se ×2 at 0.4798 0.5000 0.1495; neighbours 3 Bi at 2.87–2.98 Å, 3 Cs at 3.71–3.75 Å
Se ×2 at 0.0768 0.5000 0.4117; neighbours 3 Bi at 2.77–2.97 Å, 2 Cs at 3.53 Å
Se ×2 at 0.3004 0.5000 0.6189; neighbours 6 Bi at 2.97–3.21 Å
Volume 710.4 Å³ per formula unit, formation energy -13.22 eV per formula unit

Crystal structure (±1.2 kcal/mol per atom)

### YTl3
Space group Pm-3m (No. 221), 4 atoms in the conventional cell
Cell: a = 4.635 Å
Y ×1 at 0.5000 0.5000 0.5000; neighbours 12 Tl at 3.28 Å, 6 Y at 4.64 Å
Tl ×3 at 0.0000 0.0000 0.5000; neighbours 4 Y at 3.28 Å, 8 Tl at 3.28 Å
Volume 99.6 Å³ per formula unit, formation energy -37 kcal/mol